# Relaxed crystal structures (calculated, ±0.05 eV per atom)

### Sm4Ni7Si9
Space group C2 (No. 5), 40 atoms in the conventional cell
Cell: a = 11.035 Å, b = 11.338 Å, c = 5.616 Å, β = 120.04 °
Sm ×4 at 0.2582 0.6306 0.0125; neighbours 10 Si at 2.90–3.82 Å, 8 Ni at 3.02–3.42 Å, 4 Sm at 3.91–4.10 Å
Sm ×4 at 0.7341 0.3706 0.4863; neighbours 9 Si at 2.96–3.16 Å, 8 Ni at 3.01–3.30 Å, 4 Sm at 3.91–4.10 Å
Si ×4 at 0.8470 0.3908 0.0942; neighbours 3 Ni at 2.27–2.33 Å, 2 Si at 2.48 Å, 4 Sm at 2.90–3.07 Å
Si ×4 at 0.1409 0.6099 0.4011; neighbours 4 Ni at 2.30–2.38 Å, 1 Si at 2.44 Å, 5 Sm at 2.96–3.82 Å
Si ×2 at 0.0000 0.9987 0.5000; neighbours 4 Ni at 2.30–2.35 Å, 4 Sm at 3.00–3.09 Å
Si ×2 at 0.0000 0.0096 0.0000; neighbours 4 Ni at 2.30 Å, 4 Sm at 3.03–3.09 Å
Si ×2 at 0.0000 0.2667 0.5000; neighbours 3 Ni at 2.30–2.50 Å, 2 Si at 2.48 Å, 4 Sm at 3.11 Å
Si ×2 at 0.0000 0.2619 0.0000; neighbours 3 Ni at 2.31–2.64 Å, 2 Si at 2.48 Å, 4 Sm at 3.09–3.16 Å
Si ×2 at 0.0000 0.7339 0.0000; neighbours 5 Ni at 2.32–2.81 Å, 2 Si at 2.44 Å, 4 Sm at 3.05–3.08 Å
Ni ×4 at 0.1108 0.8732 0.8709; neighbours 4 Si at 2.27–2.32 Å, 1 Ni at 2.47 Å, 5 Sm at 3.01–3.30 Å
Ni ×4 at 0.8841 0.1358 0.6295; neighbours 5 Si at 2.30–2.35 Å, 5 Sm at 3.02–3.42 Å
Ni ×2 at 0.0000 0.4952 0.0000; neighbours 6 Si at 2.33–2.71 Å, 2 Ni at 2.81 Å, 4 Sm at 3.21–3.23 Å
Ni ×2 at 0.0000 0.4871 0.5000; neighbours 5 Si at 2.32–2.50 Å, 3 Ni at 2.70–2.81 Å, 4 Sm at 3.18–3.29 Å
Ni ×2 at 0.0000 0.7251 0.5000; neighbours 4 Si at 2.30–2.81 Å, 3 Ni at 2.47–2.70 Å, 4 Sm at 3.06–3.10 Å
Volume 304.1 Å³ per formula unit, formation energy -15.53 eV per formula unit

### MgS8O20F8
Space group P1 (No. 1), 37 atoms in the conventional cell
Cell: a = 7.228 Å, b = 8.149 Å, c = 9.472 Å, α = 85.31 °, β = 89.11 °, γ = 87.73 °
Mg ×1 at 0.4991 0.5042 0.4408; neighbours 6 O at 2.03–2.15 Å
S ×1 at 0.8283 0.6196 0.6452; neighbours 3 O at 1.39–1.60 Å, 1 F at 1.51 Å
S ×1 at 0.1572 0.4089 0.6648; neighbours 3 O at 1.39–1.59 Å, 1 F at 1.51 Å
S ×1 at 0.0499 0.3080 0.1430; neighbours 3 O at 1.40–1.61 Å, 1 F at 1.53 Å
S ×1 at 0.4175 0.7801 0.2923; neighbours 2 O at 1.50 Å, 1 F at 1.60 Å
S ×1 at 0.5880 0.2102 0.3663; neighbours 3 O at 1.41–1.46 Å, 1 F at 1.55 Å
S ×1 at 0.3282 0.9195 0.8570; neighbours 3 O at 1.40–1.61 Å, 1 F at 1.53 Å
S ×1 at 0.6663 0.0849 0.8700; neighbours 3 O at 1.40–1.61 Å, 1 F at 1.53 Å
S ×1 at 0.9570 0.6497 0.1172; neighbours 3 O at 1.40–1.60 Å, 1 F at 1.54 Å
O ×1 at 0.2793 0.5212 0.5946; neighbours 1 S at 1.42 Å, 1 Mg at 2.15 Å
O ×1 at 0.2135 0.2930 0.7733; neighbours 1 S at 1.39 Å
O ×1 at 0.0618 0.1909 0.2590; neighbours 1 S at 1.40 Å
O ×1 at 0.3371 0.6145 0.2829; neighbours 1 S at 1.50 Å, 1 Mg at 2.04 Å
O ×1 at 0.6829 0.3622 0.3254; neighbours 1 S at 1.46 Å, 1 Mg at 2.08 Å
O ×1 at 0.2122 0.8931 0.7447; neighbours 1 S at 1.40 Å
O ×1 at 0.7839 0.1549 0.7647; neighbours 1 S at 1.40 Å
O ×1 at 0.9453 0.7708 0.2134; neighbours 1 S at 1.40 Å
O ×1 at 0.0061 0.4809 0.2097; neighbours 2 S at 1.60 Å
O ×1 at 0.4978 0.0183 0.7837; neighbours 2 S at 1.61 Å
O ×1 at 0.5427 0.1124 0.2568; neighbours 1 S at 1.41 Å
O ×1 at 0.9909 0.5155 0.7281; neighbours 2 S at 1.59 Å
O ×1 at 0.0634 0.6580 0.9915; neighbours 1 S at 1.41 Å
O ×1 at 0.7046 0.5038 0.6016; neighbours 1 S at 1.42 Å, 1 Mg at 2.14 Å
O ×1 at 0.2723 0.9894 0.9819; neighbours 1 S at 1.40 Å
O ×1 at 0.4408 0.2549 0.4657; neighbours 1 S at 1.46 Å, 1 Mg at 2.08 Å
O ×1 at 0.5624 0.7444 0.4033; neighbours 1 S at 1.50 Å, 1 Mg at 2.03 Å
O ×1 at 0.9387 0.2979 0.0240; neighbours 1 S at 1.40 Å
O ×1 at 0.7208 0.9668 0.9786; neighbours 1 S at 1.40 Å
O ×1 at 0.7739 0.7454 0.7297; neighbours 1 S at 1.39 Å
F ×1 at 0.7594 0.6109 0.0769; neighbours 1 S at 1.54 Å
F ×1 at 0.5597 0.2254 0.9364; neighbours 1 S at 1.53 Å
F ×1 at 0.4345 0.7567 0.8990; neighbours 1 S at 1.53 Å
F ×1 at 0.7284 0.1058 0.4607; neighbours 1 S at 1.55 Å
F ×1 at 0.2599 0.8700 0.3826; neighbours 1 S at 1.60 Å
F ×1 at 0.2461 0.3428 0.0891; neighbours 1 S at 1.53 Å
F ×1 at 0.0545 0.3281 0.5527; neighbours 1 S at 1.51 Å
F ×1 at 0.9356 0.6866 0.5165; neighbours 1 S at 1.51 Å
Volume 555.5 Å³ per formula unit, formation energy -57.98 eV per formula unit